Relaxed crystal structure (computed, ±0.03 eV/atom)

### SrCdP4O12
Space group P2_1/c (No. 14), 72 atoms in the conventional cell
Cell: a = 7.047 Å, b = 9.010 Å, c = 16.192 Å, β = 114.83 °
Sr ×4 at 0.3475 0.3949 0.3649
Cd ×4 at 0.1555 0.7562 0.6549
P ×4 at 0.8088 0.0085 0.6750
P ×4 at 0.7744 0.2546 0.5448
P ×4 at 0.1942 0.3424 0.5617
P ×4 at 0.4084 0.0976 0.6787
O ×4 at 0.9358 0.0928 0.7592
O ×4 at 0.8637 0.8521 0.6662
O ×4 at 0.7974 0.0926 0.5869
O ×4 at 0.6415 0.3515 0.5725
O ×4 at 0.7005 0.2326 0.4450
O ×4 at 0.0054 0.3167 0.5905
O ×4 at 0.3007 0.1812 0.5843
O ×4 at 0.1169 0.3572 0.4609
O ×4 at 0.3255 0.4609 0.6203
O ×4 at 0.2566 0.9974 0.6931
O ×4 at 0.5719 0.0010 0.6600
O ×4 at 0.5090 0.2058 0.7543
Volume 233.3 Å³ per formula unit, formation energy -2.584 eV/atom

Mixtures of solids and their lowest-energy products at 0 K

CdTe + Ba -> Cd + BaTe   -303 ± 11 kJ/mol
LiF + ZnF2: no products of lower energy found
HfSe2 + Sn: no products of lower energy found
Rb2O + Pt: no products of lower energy found
Sm2Se3 + Bi: no products of lower energy found
TlCl + Li -> Tl + LiCl   -208 ± 6 kJ/mol
InI3 + 3 Rb -> In + 3 RbI   -777 ± 13 kJ/mol
Hg2Br2 + ZrBr4: no products of lower energy found

Crystal structures of ZnCdTeSe (±7 meV/atom)

1) R3m, 111.9 Å³ per formula unit, relative energy 0 meV/atom
   Zn: 3 Se at 2.55 Å, 1 Te at 2.63 Å
   Cd: 1 Se at 2.61 Å, 3 Te at 2.74 Å
   Te: 1 Zn at 2.63 Å, 3 Cd at 2.74 Å
   Se: 3 Zn at 2.55 Å, 1 Cd at 2.61 Å

2) P3m1, 111.9 Å³ per formula unit, relative energy 2 meV/atom
   Zn: 3 Se at 2.55 Å, 1 Te at 2.63 Å
   Cd: 1 Se at 2.61 Å, 3 Te at 2.74 Å
   Te: 1 Zn at 2.63 Å, 3 Cd at 2.74 Å
   Se: 3 Zn at 2.55 Å, 1 Cd at 2.61 Å

Median bond lengths in relaxed crystals

bond   neighbours  average length, median (Å)  average length, middle 80% (Å)  crystals  example
Cd–Te  4           2.80                        2.79–2.82                       45        Cd5Te4S
Cd–Te  6           3.00                        2.99–3.11                       6         CdHg4Te5

Reactions of solids, 0 K

2 CdTe + ZrBr4 ⟶ 2 CdBr2 + ZrTe2   -6 ± 30 kJ/mol
2 MgO + ZrTe2 ⟶ 2 MgTe + ZrO2   -10 ± 20 kJ/mol
2 Na3N + 3 CdS ⟶ 3 Na2S + Cd3N2   -581 ± 50 kJ/mol

Crystal structures of Cd5TeS4 (±1.5 kcal/mol)

1) P3m1, 263.8 Å³ per formula unit, energy above the lowest 1.6 kcal/mol
   Cd: 1 to 4 S at 2.51–2.55 Å, 0 to 3 Te at 2.72–2.80 Å
   Te: 4 Cd at 2.72–2.80 Å
   S: 4 Cd at 2.51–2.55 Å
2) I-4m2, 263.7 Å³ per formula unit, energy above the lowest 0.0 kcal/mol
   Cd: 2 to 4 S at 2.53 Å, 0 to 2 Te at 2.76 Å
   Te: 4 Cd at 2.76 Å
   S: 4 Cd at 2.53 Å

Numbers of Te neighbours of Cd, 60 sites with Te alone

neighbours  share
4           90%
6           10%

Median bond lengths in relaxed crystals

{"bond": "Cd(II)–Te", "neighbours": "4", "average length, median (Å)": "2.80", "average length, middle 80% (Å)": "2.79–2.81", "crystals": "12", "example": "CdTe"}